## Crystal structures (computed, ±3 kJ/mol per atom)

Zn3GaB6PO12
Space group R3m (No. 160), 69 atoms in the conventional cell
Cell: a = 10.778 Å, c = 6.570 Å
Zn ×9; neighbours 3 O at 1.97–1.99 Å, 1 P at 2.25 Å
Ga ×3; neighbours 3 O at 1.91 Å, 1 P at 2.23 Å
B ×18; neighbours 4 O at 1.46–1.51 Å
P ×3; neighbours 1 Ga at 2.23 Å, 3 Zn at 2.25 Å
O ×18; neighbours 2 B at 1.46 Å, 1 Zn at 1.99 Å
O ×9; neighbours 2 B at 1.51 Å, 1 Ga at 1.91 Å
O ×9; neighbours 2 B at 1.46 Å, 1 Zn at 1.97 Å
Volume 220.3 Å³ per formula unit, formation energy -5245 kJ/mol

---

PbGaBO4
Space group Pnma (No. 62), 28 atoms in the conventional cell
Cell: a = 7.018 Å, b = 5.874 Å, c = 8.169 Å
Ga ×4; neighbours 6 O at 1.89–2.05 Å
B ×4; neighbours 3 O at 1.38 Å
Pb ×4; neighbours 4 O at 2.31–2.33 Å
O ×4; neighbours 1 B at 1.38 Å, 2 Ga at 2.05 Å
O ×4; neighbours 2 Ga at 1.89 Å, 2 Pb at 2.31–2.33 Å
O ×8; neighbours 1 B at 1.38 Å, 1 Ga at 2.00 Å, 1 Pb at 2.33 Å
Volume 84.2 Å³ per formula unit, formation energy -1458 kJ/mol

---

## Crystal structure (±0.03 eV per atom)

### SrGaBO4
Space group Pccn (No. 56), 56 atoms in the conventional cell
Cell: a = 8.896 Å, b = 15.257 Å, c = 5.797 Å
Sr ×8; neighbours 8 O at 2.47–3.19 Å
Ga ×8; neighbours 4 O at 1.82–1.85 Å
B ×8; neighbours 3 O at 1.36–1.39 Å
O ×8; neighbours 1 B at 1.39 Å, 1 Ga at 1.83 Å, 1 Sr at 2.48 Å
O ×8; neighbours 1 B at 1.39 Å, 1 Ga at 1.85 Å, 1 Sr at 2.53 Å
O ×8; neighbours 1 B at 1.36 Å, 4 Sr at 2.47–3.19 Å
O ×8; neighbours 2 Ga at 1.82 Å, 2 Sr at 2.57–2.88 Å
Volume 98.3 Å³ per formula unit, formation energy −19.86 eV per formula unit